Crystal structures (calculated, from a machine-learned potential, ±0.05 eV per atom)

LiHfS2
Space group R3m (No. 160), 12 atoms in the conventional cell
Cell: a = 3.526 Å, c = 19.466 Å
Li ×3 at 0.6667 0.3333 0.5000
Hf ×3 at 0.3333 0.6667 0.6646
S ×3 at 0.0000 0.0000 0.4112
S ×3 at 0.0000 0.0000 0.5843
Volume 69.9 Å³ per formula unit, formation energy -6.68 eV per formula unit
Same arrangement of atoms: LiZrS2, MgTiS2

Nb3Re3B4
Space group Amm2 (No. 38), 20 atoms in the conventional cell
Cell: a = 3.102 Å, b = 8.070 Å, c = 9.549 Å
Nb ×4 at 0.5000 0.7950 0.2598
Nb ×2 at 0.0000 0.0000 0.8146
Re ×2 at 0.0000 0.0000 0.1096
Re ×4 at 0.0000 0.8258 0.5206
B ×2 at 0.5000 0.0000 0.4313
B ×2 at 0.5000 0.0000 0.6263
B ×4 at 0.5000 0.3784 0.4787
Volume 119.5 Å³ per formula unit, formation energy -3.46 eV per formula unit